Coordination of Gd by Cl alone, 43 crystal sites (computed, from a machine-learned potential)

| neighbours | share |
| --- | --- |
| 6 | 51% |
| 7 | 28% |
| 5 | 12% |
| 8 | 5% |
| 4 | 2% |
| 9 | 2% |


Chlorides of Gd (±0.03 eV per atom of the compound)

| compound | Cl per Gd | formation energy per Gd (eV) | formation energy per Cl (eV) |
| --- | --- | --- | --- |
| Gd2Cl3 | 1.50 | -5.26 | -3.50 |
| GdCl3 | 3.00 | -10.53 | -3.51 |

2 Gd2Cl3 + 3 Cl2 -> 4 GdCl3: -21.08 ± 0.3 eV, or -3.51 per Cl


Lowest-energy products of mixtures of solids, 0 K

GdCl3 + Al: no products of lower energy found
NaCl + Cu: no products of lower energy found


Polymorphs of K3GdCl6 (±7 meV/atom)

1) P2_1/c, 294.0 Å³ per formula unit, relative energy 0 meV/atom
   K: 8 Cl at 2.96–3.97 Å
   Gd: 6 Cl at 2.63–2.70 Å
   Cl: 1 Gd at 2.63–2.70 Å, 4 K at 2.96–3.97 Å
2) Fm-3m, 338.6 Å³ per formula unit, relative energy 102 meV/atom
   K: 6 to 12 Cl at 2.90–3.91 Å
   Gd: 6 Cl at 2.63 Å
   Cl: 1 Gd at 2.63 Å, 5 K at 2.90–3.91 Å


Lowest-energy products of mixtures of solids, 0 K

GdCl3 + ZnCl2: no products of lower energy found
PdCl2 + Pt: no products of lower energy found
PuO2 + Tm2O3: no products of lower energy found
TbI3 + NaI: no products of lower energy found
YCl3 + ScCl3: no products of lower energy found
3 PdI2 + 2 Sc = 3 Pd + 2 ScI3   -8.00 ± 0.2 eV
LaBr3 + HoBr3: no products of lower energy found
DyI3 + Ir: no products of lower energy found
ScI3 + TaI5: no products of lower energy found
3 TlBr + WBr6 = Tl2Br3 + TlBr2 + WBr4   -0.19 ± 0.09 eV


Crystal structures (±0.05 eV per atom)

Gd3Si2Cl5O6
Space group Cm (No. 8), 64 atoms in the conventional cell
Cell: a = 10.602 Å, b = 10.401 Å, c = 11.703 Å, β = 103.25 °
Gd ×4 at 0.3317 0.2515 0.3317; neighbours 2 O at 2.22–2.29 Å, 5 Cl at 2.68–2.88 Å
Gd ×4 at 0.2645 0.7433 0.0000; neighbours 6 O at 2.35–3.26 Å, 2 Cl at 2.70 Å
Gd ×4 at 0.6648 0.7474 0.6685; neighbours 2 O at 2.22–2.29 Å, 5 Cl at 2.67–2.88 Å
Si ×4 at 0.4654 0.6452 0.8571; neighbours 4 O at 1.60–1.65 Å
Si ×4 at 0.5378 0.6453 0.1431; neighbours 4 O at 1.60–1.65 Å
Cl ×4 at 0.3935 0.7123 0.5789; neighbours 3 Gd at 2.84–2.88 Å
Cl ×2 at 0.6160 0.0000 0.6415; neighbours 2 Gd at 2.68 Å
Cl ×4 at 0.6057 0.7136 0.4211; neighbours 3 Gd at 2.84–2.88 Å
Cl ×2 at 0.3090 0.0000 0.0032; neighbours 2 Gd at 2.71 Å
Cl ×2 at 0.3815 0.0000 0.3614; neighbours 2 Gd at 2.68 Å
Cl ×2 at 0.2314 0.0000 0.6674; neighbours 2 Gd at 2.67 Å
Cl ×2 at 0.6753 0.0000 0.9954; neighbours 2 Gd at 2.70 Å
Cl ×2 at 0.7658 0.0000 0.3297; neighbours 2 Gd at 2.68 Å
O ×2 at 0.9581 0.0000 0.8084; neighbours 2 Si at 1.61 Å
O ×4 at 0.6749 0.2831 0.1645; neighbours 1 Si at 1.60 Å, 2 Gd at 2.29–2.37 Å
O ×4 at 0.4786 0.3583 0.0001; neighbours 2 Si at 1.65 Å, 2 Gd at 2.50–3.26 Å
O ×4 at 0.4189 0.7184 0.1789; neighbours 1 Si at 1.61 Å, 2 Gd at 2.22–2.36 Å
O ×4 at 0.5912 0.7177 0.8355; neighbours 1 Si at 1.60 Å, 2 Gd at 2.29–2.37 Å
O ×2 at 0.0530 0.0000 0.1918; neighbours 2 Si at 1.61 Å
O ×4 at 0.3279 0.7172 0.8213; neighbours 1 Si at 1.61 Å, 2 Gd at 2.22–2.35 Å
Volume 314.0 Å³ per formula unit, formation energy -50.07 eV per formula unit

Cu2B2C
Space group C2/m (No. 12), 10 atoms in the conventional cell
Cell: a = 7.241 Å, b = 3.250 Å, c = 4.431 Å, β = 107.94 °
Cu ×4 at 0.2200 0.0000 0.7521; neighbours 4 B at 2.11–2.22 Å, 2 C at 2.31 Å, 7 Cu at 2.66–3.28 Å
B ×4 at 0.0336 0.5000 0.8404; neighbours 1 C at 1.45 Å, 1 B at 1.63 Å, 4 Cu at 2.11–2.22 Å
C ×2 at 0.0000 0.5000 0.5000; neighbours 2 B at 1.45 Å, 4 Cu at 2.31 Å
Volume 49.6 Å³ per formula unit, formation energy 2.24 eV per formula unit

BiH16C4N2Cl5
Space group P2_1/c (No. 14), 112 atoms in the conventional cell
Cell: a = 10.603 Å, b = 10.092 Å, c = 14.141 Å, β = 116.42 °
Bi ×4 at 0.2067 0.9077 0.5648; neighbours 6 Cl at 2.56–2.92 Å
H ×4 at 0.3933 0.8340 0.8407; neighbours 1 N at 1.03 Å
H ×4 at 0.4546 0.6821 0.8771; neighbours 1 N at 1.02 Å
H ×4 at 0.0451 0.0096 0.2806; neighbours 1 N at 1.03 Å
H ×4 at 0.9457 0.1370 0.2153; neighbours 1 N at 1.02 Å
H ×4 at 0.5523 0.7625 0.7698; neighbours 1 C at 1.08 Å
H ×4 at 0.6868 0.7548 0.9027; neighbours 1 C at 1.09 Å
H ×4 at 0.6055 0.9098 0.8472; neighbours 1 C at 1.09 Å
H ×4 at 0.4466 0.8137 0.0200; neighbours 1 C at 1.09 Å
H ×4 at 0.5784 0.9159 0.0102; neighbours 1 C at 1.09 Å
H ×4 at 0.6136 0.7460 0.0463; neighbours 1 C at 1.09 Å
H ×4 at 0.8710 0.9376 0.1156; neighbours 1 C at 1.09 Å
H ×4 at 0.0416 0.9237 0.1211; neighbours 1 C at 1.09 Å
H ×4 at 0.9285 0.0593 0.0522; neighbours 1 C at 1.09 Å
H ×4 at 0.1812 0.2064 0.3023; neighbours 1 C at 1.09 Å
H ×4 at 0.1231 0.2084 0.1635; neighbours 1 C at 1.09 Å
H ×4 at 0.2303 0.0744 0.2415; neighbours 1 C at 1.09 Å
C ×4 at 0.5900 0.8034 0.8486; neighbours 3 H at 1.08 Å, 1 N at 1.48 Å
C ×4 at 0.5334 0.8170 0.9989; neighbours 3 H at 1.09 Å, 1 N at 1.48 Å
C ×4 at 0.9612 0.9920 0.1190; neighbours 3 H at 1.09 Å, 1 N at 1.48 Å
C ×4 at 0.1485 0.1456 0.2321; neighbours 3 H at 1.09 Å, 1 N at 1.48 Å
N ×4 at 0.4821 0.7802 0.8865; neighbours 2 H at 1.02 Å, 2 C at 1.48 Å
N ×4 at 0.0207 0.0715 0.2172; neighbours 2 H at 1.02 Å, 2 C at 1.48 Å
Cl ×4 at 0.9231 0.8455 0.5371; neighbours 2 Bi at 2.90–2.92 Å
Cl ×4 at 0.2599 0.0049 0.7561; neighbours 1 Bi at 2.69 Å
Cl ×4 at 0.4594 0.9706 0.6055; neighbours 1 Bi at 2.56 Å
Cl ×4 at 0.2865 0.6715 0.6374; neighbours 1 Bi at 2.58 Å
Cl ×4 at 0.1725 0.8271 0.3701; neighbours 1 Bi at 2.74 Å
Volume 338.8 Å³ per formula unit, formation energy -13.10 eV per formula unit

CrFe3B2
Space group Fmm2 (No. 42), 24 atoms in the conventional cell
Cell: a = 4.211 Å, b = 7.261 Å, c = 7.151 Å
Cr ×4 at 0.5000 0.5000 0.8373; neighbours 4 B at 2.19 Å, 11 Fe at 2.35–2.70 Å
Fe ×4 at 0.5000 0.5000 0.1657; neighbours 4 B at 2.18 Å, 3 Cr at 2.35–2.44 Å, 8 Fe at 2.67–2.70 Å
Fe ×8 at 0.0000 0.8340 0.4993; neighbours 4 B at 2.16 Å, 7 Fe at 2.41–2.70 Å, 4 Cr at 2.69 Å
B ×8 at 0.2500 0.7500 0.7492; neighbours 6 Fe at 2.16–2.18 Å, 2 Cr at 2.19 Å
Volume 54.7 Å³ per formula unit, formation energy -1.16 eV per formula unit


Polymorphs of CsGdMo2O8 (±1.9 kcal/mol)

a) P2/c, 191.1 Å³ per formula unit, energy above the lowest 0.0 kcal/mol; a = 9.431 Å, b = 5.062 Å, c = 8.007 Å, β = 91.6 °
   Cs (0.500, 0.970, 0.750): 10 O at 3.07–3.75 Å
   Gd (0.000, 0.000, 0.750): 8 O at 2.32–2.46 Å
   Mo (0.197, 0.523, 0.507): 5 O at 1.71–2.71 Å
   O (0.064, 0.254, 0.503): 2 Mo at 1.85–2.71 Å, 2 Gd at 2.45 Å
   O (0.193, 0.740, 0.333): 1 Mo at 1.78 Å, 1 Gd at 2.32 Å, 1 Cs at 3.33 Å
   O (0.362, 0.381, 0.514): 1 Mo at 1.71 Å, 3 Cs at 3.07–3.75 Å
   O (0.191, 0.735, 0.683): 1 Mo at 1.78 Å, 1 Gd at 2.32 Å, 1 Cs at 3.18 Å
b) C2/c, 164.5 Å³ per formula unit, energy above the lowest 4.5 kcal/mol; a = 10.674 Å, b = 10.533 Å, c = 7.706 Å, β = 130.6 °
   Cs (0.000, 0.194, 0.250): 14 O at 2.88–3.94 Å
   Gd (0.000, 0.769, 0.250): 8 O at 2.30–2.64 Å
   Mo (0.808, 0.502, 0.267): 6 O at 1.74–2.41 Å
   O (0.815, 0.429, 0.071): 2 Mo at 1.74–2.41 Å, 2 Cs at 2.88–2.90 Å
   O (0.268, 0.658, 0.368): 1 Mo at 1.83 Å, 2 Gd at 2.43–2.64 Å, 2 Cs at 3.17–3.94 Å
   O (0.026, 0.607, 0.472): 2 Mo at 1.97–2.08 Å, 1 Gd at 2.30 Å, 1 Cs at 3.14 Å
   O (0.633, 0.426, 0.201): 1 Mo at 1.77 Å, 1 Gd at 2.37 Å, 2 Cs at 3.05–3.29 Å
c) Pccm, 191.1 Å³ per formula unit, energy above the lowest 0.0 kcal/mol; a = 5.059 Å, b = 9.433 Å, c = 8.011 Å
   Cs (0.500, 0.000, 0.750): 12 O at 3.07–3.94 Å
   Gd (0.500, 0.500, 0.750): 8 O at 2.32–2.46 Å
   Mo (0.023, 0.697, 0.000): 5 O at 1.71–2.71 Å
   O (0.754, 0.564, 0.000): 2 Mo at 1.85–2.71 Å, 2 Gd at 2.46 Å
   O (0.762, 0.692, 0.675): 1 Mo at 1.78 Å, 1 Gd at 2.32 Å, 1 Cs at 3.25 Å
   O (0.880, 0.862, 0.000): 1 Mo at 1.71 Å, 4 Cs at 3.07–3.94 Å


Polymorphs of CuGd2O4 (±5 kJ/mol)

A) I4/mmm, 87.8 Å³ per formula unit, energy above the lowest 1.0 kJ/mol; a = 3.874 Å, c = 11.700 Å
   Gd (0.500, 0.500, 0.149): 8 O at 2.27–2.60 Å
   Cu (0.500, 0.500, 0.500): 4 O at 1.94 Å
   O (0.000, 0.500, 0.000): 2 Cu at 1.94 Å, 4 Gd at 2.60 Å
   O (0.000, 0.500, 0.250): 4 Gd at 2.27 Å

B) Cmce, 88.6 Å³ per formula unit, energy above the lowest 0.0 kJ/mol; a = 11.774 Å, b = 5.487 Å, c = 5.486 Å
   Gd (0.650, 0.500, 0.500): 8 O at 2.25–2.78 Å
   Cu (0.500, 0.500, 0.000): 4 O at 1.95 Å
   O (0.750, 0.744, 0.750): 4 Gd at 2.25–2.29 Å
   O (0.500, 0.278, 0.722): 2 Cu at 1.95 Å, 4 Gd at 2.47–2.78 Å